NaInL2 in R-3m (No. 166): L = O, S and Se (calculated, machine-learned potential, ±3 kJ/mol per atom)

| compound | a (Å) | c (Å) | L–In distance (Å) | formation energy from the elements (kJ/mol) |
| --- | --- | --- | --- | --- |
| NaInO2 | 3.220 | 16.266 | 2.19 | −753 |
| NaInS2 | 3.787 | 19.760 | 2.62 | −422 |
| NaInSe2 | 3.954 | 20.702 | 2.75 | −381 |


NaASe2 in R-3m (No. 166): A = La, Sm, Tb and Yb

compound  a (Å)  c (Å)   A–Se distance (Å)  formation energy (kJ/mol)
NaLaSe2   4.332  20.573  3.00               -767
NaSmSe2   4.187  20.577  2.91               -752
NaTbSe2   4.121  20.619  2.87               -758
NaYbSe2   4.047  20.606  2.82               -694


NaMg14X in Amm2 (No. 38): X = Ti, V, Cr, Fe and Cu (±0.05 eV per atom)

compound	a (Å)	b (Å)	c (Å)	volume per formula unit (Å³)	X–Mg distance (Å)	formation energy from the elements (eV per formula unit)
NaMg14Ti	10.171	6.516	10.974	363.6	3.08	1.44
NaMg14V	10.205	6.428	10.998	360.7	3.06	1.91
NaMg14Cr	10.241	6.406	11.026	361.7	3.08	1.55
NaMg14Fe	10.143	6.402	10.921	354.5	3.02	1.73
NaMg14Cu	10.146	6.354	10.987	354.2	3.02	0.79


NaMg6LO8 in P4/mmm (No. 123): L = Ti, Cr, Mn and Co (±0.03 eV/atom)

| compound | a (Å) | c (Å) | L–O distance (Å) | formation energy (eV/atom) |
| --- | --- | --- | --- | --- |
| NaMg6TiO8 | 4.203 | 8.560 | 2.10 | -2.941 |
| NaMg6CrO8 | 4.185 | 8.484 | 2.02 | -2.812 |
| NaMg6MnO8 | 4.214 | 8.437 | 2.00 | -2.767 |
| NaMg6CoO8 | 4.191 | 8.484 | 2.04 | -2.614 |


NaZr2EF11 in C2/m (No. 12): E = Ti, V, Ni and Zn (±3 kJ/mol per atom)

- NaZr2TiF11: a 9.184 Å, b 6.808 Å, c 7.798 Å, β 116.0 °, volume per formula unit 219.1 Å³, E–F distance 2.11 Å, energy of formation -5362 kJ/mol
- NaZr2VF11: a 9.128 Å, b 6.744 Å, c 7.765 Å, β 116.1 °, volume per formula unit 214.6 Å³, E–F distance 2.07 Å, energy of formation -5315 kJ/mol
- NaZr2NiF11: a 9.027 Å, b 6.658 Å, c 7.715 Å, β 116.2 °, volume per formula unit 208.1 Å³, E–F distance 1.99 Å, energy of formation -5109 kJ/mol
- NaZr2ZnF11: a 9.057 Å, b 6.689 Å, c 7.732 Å, β 116.1 °, volume per formula unit 210.2 Å³, E–F distance 2.01 Å, energy of formation -5227 kJ/mol


NaScLP2SO12 in Cc (No. 9): L = Ti, Zr and Hf (±0.7 kcal/mol per atom)

compound: NaScTiP2SO12, NaScZrP2SO12, NaScHfP2SO12
a (Å): 14.965, 15.221, 15.187
b (Å): 8.587, 8.750, 8.737
c (Å): 8.815, 9.074, 9.065
β (°): 124.0, 124.3, 124.4
volume per formula unit (Å³): 234.7, 249.5, 248.2
energy of formation (kcal/mol): -1120, -1169, -1176